Crystal structures (calculated, machine-learned potential, ±5 kJ/mol per atom)

LiBaCaVP2O9
Space group P2_1/c (No. 14), 60 atoms in the conventional cell
Cell: a = 7.306 Å, b = 7.051 Å, c = 14.729 Å, β = 101.09 °
Ba ×4 at 0.3705 0.2321 0.9209; neighbours 10 O at 2.67–3.22 Å
Li ×4 at 0.1010 0.7130 0.7978; neighbours 4 O at 1.90–2.15 Å
Ca ×4 at 0.1908 0.4766 0.6554; neighbours 8 O at 2.29–2.74 Å
V ×4 at 0.1594 0.9792 0.6586; neighbours 6 O at 1.82–2.18 Å
P ×4 at 0.1297 0.7708 0.5019; neighbours 4 O at 1.52–1.56 Å
P ×4 at 0.4669 0.7284 0.8001; neighbours 4 O at 1.51–1.56 Å
O ×4 at 0.0241 0.9715 0.7499; neighbours 1 V at 1.82 Å, 2 Li at 2.00 Å, 1 Ca at 2.29 Å
O ×4 at 0.0129 0.7605 0.5802; neighbours 1 P at 1.56 Å, 1 V at 2.09 Å, 1 Ca at 2.52 Å, 1 Ba at 2.81 Å
O ×4 at 0.0015 0.2083 0.5930; neighbours 1 P at 1.54 Å, 1 Li at 1.90 Å, 1 V at 2.11 Å, 1 Ca at 2.42 Å
O ×4 at 0.2397 0.5873 0.5054; neighbours 1 P at 1.52 Å, 1 Ca at 2.43 Å, 2 Ba at 2.83–3.02 Å
O ×4 at 0.3626 0.5640 0.8327; neighbours 1 P at 1.51 Å, 1 Li at 2.15 Å, 1 Ba at 2.67 Å, 1 Ca at 2.74 Å
O ×4 at 0.2547 0.9457 0.5282; neighbours 1 P at 1.54 Å, 1 V at 2.18 Å, 2 Ba at 2.98–3.09 Å
O ×4 at 0.3363 0.1801 0.7184; neighbours 1 P at 1.55 Å, 1 V at 2.00 Å, 1 Ca at 2.45 Å, 1 Ba at 2.97 Å
O ×4 at 0.3480 0.7768 0.7034; neighbours 1 P at 1.56 Å, 1 V at 2.00 Å, 1 Ca at 2.45 Å, 1 Ba at 3.02 Å
O ×4 at 0.4967 0.8949 0.8665; neighbours 1 P at 1.52 Å, 1 Ca at 2.44 Å, 2 Ba at 2.73–3.22 Å
Volume 186.1 Å³ per formula unit, formation energy -4263 kJ/mol

BaCaMg2
Space group Fmmm (No. 69), 16 atoms in the conventional cell
Cell: a = 8.279 Å, b = 8.292 Å, c = 8.319 Å
Ba ×4 at 0.5000 0.5000 0.5000; neighbours 8 Mg at 3.59 Å, 6 Ca at 4.14–4.16 Å
Ca ×4 at 0.0000 0.5000 0.5000; neighbours 8 Mg at 3.59 Å, 6 Ba at 4.14–4.16 Å
Mg ×8 at 0.2500 0.2500 0.2500; neighbours 4 Ba at 3.59 Å, 4 Ca at 3.59 Å
Volume 142.8 Å³ per formula unit, formation energy -29 kJ/mol

BaCaMg6
Space group Pm (No. 6), 8 atoms in the conventional cell
Cell: a = 6.761 Å, b = 5.166 Å, c = 7.637 Å, β = 115.67 °
Ba ×1 at 0.4500 0.0000 0.6560; neighbours 12 Mg at 3.56–4.03 Å, 4 Ca at 4.42–4.49 Å, 2 Ba at 5.17 Å
Ca ×1 at 0.0520 0.5000 0.8502; neighbours 11 Mg at 3.55–3.95 Å, 4 Ba at 4.42–4.49 Å
Mg ×1 at 0.6318 0.5000 0.0124; neighbours 6 Mg at 3.07–3.24 Å, 2 Ca at 3.56 Å, 2 Ba at 3.56 Å
Mg ×1 at 0.0747 0.5000 0.3753; neighbours 7 Mg at 3.08–3.52 Å, 2 Ba at 3.60 Å, 2 Ca at 3.70–3.95 Å
Mg ×1 at 0.5578 0.5000 0.3816; neighbours 7 Mg at 3.07–3.52 Å, 2 Ba at 3.59 Å, 1 Ca at 3.69 Å
Mg ×1 at 0.8651 0.0000 0.4816; neighbours 6 Mg at 3.06–3.21 Å, 2 Ba at 3.58 Å, 2 Ca at 3.62 Å
Mg ×1 at 0.4197 0.0000 0.1244; neighbours 6 Mg at 3.06–3.24 Å, 2 Ca at 3.57 Å, 2 Ba at 3.67–3.98 Å
Mg ×1 at 0.9490 0.0000 0.1185; neighbours 6 Mg at 3.06–3.23 Å, 2 Ca at 3.55 Å, 2 Ba at 3.68–4.03 Å
Volume 240.4 Å³ per formula unit, formation energy -11 kJ/mol

BaCaMg6
Space group Pm (No. 6), 16 atoms in the conventional cell
Cell: a = 8.036 Å, b = 5.354 Å, c = 11.313 Å, β = 90.34 °
Ba ×1 at 0.4979 0.5000 0.8834; neighbours 12 Mg at 3.42–3.78 Å, 3 Ca at 4.09–4.79 Å, 2 Ba at 5.35 Å
Ba ×1 at 0.0008 0.5000 0.3834; neighbours 12 Mg at 3.41–3.78 Å, 3 Ca at 4.09–4.79 Å, 2 Ba at 5.35 Å
Ca ×1 at 0.4979 0.5000 0.3070; neighbours 10 Mg at 3.38–3.57 Å, 3 Ba at 4.09–4.79 Å
Ca ×1 at 0.9951 0.5000 0.8071; neighbours 10 Mg at 3.38–3.55 Å, 3 Ba at 4.09–4.79 Å
Mg ×1 at 0.1873 0.5000 0.0886; neighbours 5 Mg at 3.04–3.30 Å, 2 Ba at 3.42–3.67 Å, 2 Ca at 3.50–3.53 Å
Mg ×1 at 0.8090 0.5000 0.0910; neighbours 5 Mg at 3.04–3.30 Å, 2 Ba at 3.42–3.64 Å, 2 Ca at 3.51–3.55 Å
Mg ×1 at 0.2007 0.0000 0.9179; neighbours 5 Mg at 3.26–3.30 Å, 2 Ca at 3.38 Å, 2 Ba at 3.61 Å
Mg ×1 at 0.7955 0.0000 0.9214; neighbours 5 Mg at 3.26–3.30 Å, 2 Ca at 3.38 Å, 2 Ba at 3.61 Å
Mg ×1 at 0.4978 0.0000 0.1192; neighbours 2 Mg at 3.29 Å, 2 Ca at 3.42 Å, 2 Ba at 3.78 Å
Mg ×1 at 0.5087 0.0000 0.6712; neighbours 6 Mg at 3.19–3.28 Å, 2 Ba at 3.60 Å
Mg ×1 at 0.6880 0.5000 0.5880; neighbours 5 Mg at 3.04–3.30 Å, 2 Ba at 3.43–3.68 Å, 2 Ca at 3.49–3.52 Å
Mg ×1 at 0.3098 0.5000 0.5917; neighbours 5 Mg at 3.04–3.30 Å, 2 Ba at 3.41–3.62 Å, 2 Ca at 3.52–3.57 Å
Mg ×1 at 0.7043 0.0000 0.4177; neighbours 5 Mg at 3.26–3.31 Å, 2 Ca at 3.39 Å, 2 Ba at 3.61 Å
Mg ×1 at 0.2991 0.0000 0.4219; neighbours 5 Mg at 3.26–3.30 Å, 2 Ca at 3.38 Å, 2 Ba at 3.62 Å
Mg ×1 at 0.0046 0.0000 0.6195; neighbours 2 Mg at 3.26–3.31 Å, 2 Ca at 3.42 Å, 2 Ba at 3.78 Å
Mg ×1 at 0.0034 0.0000 0.1710; neighbours 6 Mg at 3.20–3.28 Å, 2 Ba at 3.60 Å
Volume 243.4 Å³ per formula unit, formation energy 44 kJ/mol